Crystal structures (computed, ±3 kJ/mol per atom)

### La5Sm3Cr7VO24
Space group P1 (No. 1), 40 atoms in the conventional cell
Cell: a = 7.706 Å, b = 7.726 Å, c = 7.756 Å, α = 89.32 °, β = 89.99 °, γ = 89.95 °
La ×1 at 0.2505 0.7647 0.7697
La ×1 at 0.2506 0.2746 0.7641
La ×1 at 0.2498 0.7727 0.2660
La ×1 at 0.2497 0.2640 0.2740
La ×1 at 0.7493 0.7286 0.2347
Sm ×1 at 0.7502 0.7295 0.7228
Sm ×1 at 0.7503 0.2196 0.7296
Sm ×1 at 0.7496 0.2319 0.2206
V ×1 at 0.9974 0.0005 0.9982
Cr ×1 at 0.9967 0.5000 0.9989
Cr ×1 at 0.9965 0.0008 0.5000
Cr ×1 at 0.9967 0.4978 0.5018
Cr ×1 at 0.5028 0.0006 0.9983
Cr ×1 at 0.5033 0.4999 0.9990
Cr ×1 at 0.5033 0.0009 0.5001
Cr ×1 at 0.5033 0.4978 0.5019
O ×1 at 0.2507 0.0297 0.9568
O ×1 at 0.2501 0.4561 0.0299
O ×1 at 0.2504 0.9611 0.5300
O ×1 at 0.2500 0.5268 0.4589
O ×1 at 0.7495 0.9763 0.0480
O ×1 at 0.7500 0.5538 0.9659
O ×1 at 0.7495 0.0531 0.4641
O ×1 at 0.7500 0.4696 0.5563
O ×1 at 0.9489 0.9595 0.7457
O ×1 at 0.0368 0.5405 0.7502
O ×1 at 0.0360 0.0391 0.2527
O ×1 at 0.9542 0.4563 0.2506
O ×1 at 0.5497 0.9610 0.7495
O ×1 at 0.4630 0.5390 0.7503
O ×1 at 0.4649 0.0380 0.2491
O ×1 at 0.5458 0.4575 0.2506
O ×1 at 0.0367 0.7496 0.0386
O ×1 at 0.9543 0.2515 0.9577
O ×1 at 0.9584 0.7490 0.4655
O ×1 at 0.0337 0.2493 0.5435
O ×1 at 0.4609 0.7502 0.0380
O ×1 at 0.5490 0.2508 0.9589
O ×1 at 0.5413 0.7494 0.4676
O ×1 at 0.4662 0.2491 0.5416
Volume 461.7 Å³ per formula unit, formation energy −12233 kJ/mol

### La5Sm3Cr6V2O24
Space group P1 (No. 1), 40 atoms in the conventional cell
Cell: a = 7.707 Å, b = 7.751 Å, c = 7.755 Å, α = 90.73 °, β = 90.01 °, γ = 90.11 °
La ×1 at 0.4998 0.7357 0.2749
La ×1 at 0.5007 0.7243 0.7643
La ×1 at 0.4997 0.2279 0.2672
La ×1 at 0.4997 0.2359 0.7702
La ×1 at 0.9992 0.2725 0.2343
Sm ×1 at 0.0003 0.7677 0.2195
Sm ×1 at 0.0004 0.7797 0.7286
Sm ×1 at 0.0001 0.2706 0.7222
V ×1 at 0.7525 0.9994 0.9981
V ×1 at 0.2476 0.9994 0.9982
Cr ×1 at 0.7534 0.9990 0.5000
Cr ×1 at 0.7533 0.5001 0.9990
Cr ×1 at 0.7534 0.5022 0.5019
Cr ×1 at 0.2464 0.9991 0.5000
Cr ×1 at 0.2468 0.5000 0.9989
Cr ×1 at 0.2466 0.5022 0.5019
O ×1 at 0.5001 0.9699 0.9576
O ×1 at 0.5003 0.0388 0.5305
O ×1 at 0.4999 0.5462 0.0298
O ×1 at 0.4999 0.4741 0.4589
O ×1 at 0.0003 0.0245 0.0470
O ×1 at 0.9996 0.9466 0.4636
O ×1 at 0.0002 0.4443 0.9660
O ×1 at 0.0000 0.5295 0.5567
O ×1 at 0.8007 0.7459 0.9573
O ×1 at 0.7168 0.7508 0.5426
O ×1 at 0.7092 0.2533 0.0395
O ×1 at 0.7909 0.2507 0.4667
O ×1 at 0.2034 0.7482 0.9575
O ×1 at 0.2833 0.7507 0.5436
O ×1 at 0.2878 0.2507 0.0389
O ×1 at 0.2087 0.2510 0.4657
O ×1 at 0.7158 0.9615 0.2500
O ×1 at 0.7983 0.0397 0.7486
O ×1 at 0.7964 0.5437 0.2511
O ×1 at 0.7125 0.4598 0.7499
O ×1 at 0.2868 0.9606 0.2524
O ×1 at 0.1981 0.0405 0.7460
O ×1 at 0.2040 0.5437 0.2507
O ×1 at 0.2870 0.4597 0.7502
Volume 463.2 Å³ per formula unit, formation energy −12280 kJ/mol

### La7SmCrV7O24
Space group P1 (No. 1), 40 atoms in the conventional cell
Cell: a = 7.753 Å, b = 7.829 Å, c = 7.834 Å, α = 90.21 °, β = 90.36 °, γ = 90.03 °
La ×1 at 0.7709 0.7495 0.7347
La ×1 at 0.2668 0.7495 0.7287
La ×1 at 0.7283 0.2502 0.7648
La ×1 at 0.2355 0.2500 0.7677
La ×1 at 0.2746 0.7495 0.2363
La ×1 at 0.7341 0.2502 0.2736
La ×1 at 0.2251 0.2506 0.2635
Sm ×1 at 0.7679 0.7499 0.2235
V ×1 at 0.5015 0.9992 0.0012
V ×1 at 0.0001 0.9990 0.0004
V ×1 at 0.5014 0.5008 0.0013
V ×1 at 0.9999 0.5010 0.0005
V ×1 at 0.5006 0.9991 0.4994
V ×1 at 0.9982 0.9985 0.4985
V ×1 at 0.9978 0.5012 0.4987
Cr ×1 at 0.5007 0.5008 0.4996
O ×1 at 0.4645 0.0406 0.7462
O ×1 at 0.0352 0.9581 0.7533
O ×1 at 0.4653 0.4601 0.7491
O ×1 at 0.0338 0.5418 0.7452
O ×1 at 0.5437 0.9530 0.2548
O ×1 at 0.9623 0.0393 0.2454
O ×1 at 0.5427 0.5458 0.2523
O ×1 at 0.9634 0.4614 0.2538
O ×1 at 0.4604 0.7522 0.9688
O ×1 at 0.0250 0.7462 0.0500
O ×1 at 0.5402 0.2476 0.0323
O ×1 at 0.9736 0.2541 0.9552
O ×1 at 0.5283 0.7457 0.5487
O ×1 at 0.9483 0.7541 0.4618
O ×1 at 0.4675 0.2542 0.4522
O ×1 at 0.0417 0.2461 0.5293
O ×1 at 0.7503 0.9610 0.9664
O ×1 at 0.2510 0.0345 0.0366
O ×1 at 0.7502 0.5385 0.9669
O ×1 at 0.2513 0.4660 0.0363
O ×1 at 0.7496 0.0396 0.5379
O ×1 at 0.2496 0.9623 0.4636
O ×1 at 0.7489 0.4579 0.5373
O ×1 at 0.2499 0.5409 0.4640
Volume 475.5 Å³ per formula unit, formation energy −12555 kJ/mol